# Crystal structures (calculated, machine-learned potential, ±5 kJ/mol per atom)

### GdFe10Si2
Space group Immm (No. 71), 26 atoms in the conventional cell
Cell: a = 4.747 Å, b = 8.337 Å, c = 8.404 Å
Gd ×2 at 0.5000 0.5000 0.0000; neighbours 16 Fe at 2.97–3.19 Å, 4 Si at 3.08 Å, 2 Gd at 4.75 Å
Fe ×4 at 0.5000 0.5000 0.6393; neighbours 11 Fe at 2.34–2.91 Å, 2 Si at 2.60 Å, 1 Gd at 3.03 Å
Fe ×4 at 0.0000 0.3560 0.5000; neighbours 11 Fe at 2.40–2.91 Å, 2 Si at 2.54 Å, 1 Gd at 2.97 Å
Fe ×4 at 0.5000 0.7865 0.5000; neighbours 8 Fe at 2.43–2.66 Å, 2 Si at 2.65 Å, 2 Gd at 2.97 Å
Fe ×8 at 0.7500 0.7500 0.2500; neighbours 8 Fe at 2.37–2.57 Å, 2 Si at 2.40 Å, 2 Gd at 3.19 Å
Si ×4 at 0.0000 0.5000 0.2336; neighbours 10 Fe at 2.40–2.65 Å, 2 Gd at 3.08 Å
Volume 166.3 Å³ per formula unit, formation energy -230 kJ/mol

### GdTiFe9Si2
Space group Cm (No. 8), 26 atoms in the conventional cell
Cell: a = 11.771 Å, b = 4.847 Å, c = 8.380 Å, β = 134.42 °
Gd ×2 at 0.4958 0.5000 0.9944; neighbours 15 Fe at 2.94–3.26 Å, 4 Si at 3.16–3.21 Å, 1 Ti at 3.17 Å, 2 Gd at 4.85 Å
Ti ×2 at 0.8724 0.5000 0.3738; neighbours 11 Fe at 2.30–2.91 Å, 2 Si at 2.68 Å, 1 Gd at 3.17 Å
Fe ×2 at 0.0001 0.5000 0.7890; neighbours 2 Si at 2.43 Å, 8 Fe at 2.47–3.54 Å, 1 Ti at 2.65 Å, 2 Gd at 2.99 Å
Fe ×2 at 0.0004 0.5000 0.2116; neighbours 8 Fe at 2.43–3.54 Å, 2 Si at 2.46 Å, 1 Ti at 2.64 Å, 2 Gd at 3.01 Å
Fe ×2 at 0.7256 0.0000 0.2245; neighbours 2 Si at 2.44 Å, 6 Fe at 2.45–2.62 Å, 2 Ti at 2.72 Å, 2 Gd at 3.10 Å
Fe ×2 at 0.2701 0.0000 0.7701; neighbours 2 Si at 2.40 Å, 8 Fe at 2.42–2.65 Å, 2 Gd at 3.08 Å
Fe ×4 at 0.2478 0.2515 0.4995; neighbours 9 Fe at 2.41–2.61 Å, 1 Ti at 2.63 Å, 2 Gd at 3.20–3.26 Å
Fe ×2 at 0.9962 0.0000 0.3529; neighbours 9 Fe at 2.38–3.01 Å, 2 Si at 2.59 Å, 2 Ti at 2.90 Å, 1 Gd at 3.00 Å
Fe ×2 at 0.0014 0.0000 0.6421; neighbours 9 Fe at 2.38–2.93 Å, 2 Si at 2.58 Å, 2 Ti at 2.91 Å, 1 Gd at 3.00 Å
Fe ×2 at 0.1456 0.5000 0.6517; neighbours 1 Ti at 2.30 Å, 2 Si at 2.52 Å, 10 Fe at 2.58–3.01 Å, 1 Gd at 2.94 Å
Si ×4 at 0.2485 0.7492 0.9953; neighbours 7 Fe at 2.40–2.59 Å, 2 Si at 2.42–2.43 Å, 1 Ti at 2.68 Å, 2 Gd at 3.16–3.21 Å
Volume 170.8 Å³ per formula unit, formation energy -221 kJ/mol

### GdV2Fe10
Space group Immm (No. 71), 26 atoms in the conventional cell
Cell: a = 4.730 Å, b = 8.470 Å, c = 8.532 Å
Gd ×2 at 0.5000 0.5000 0.0000; neighbours 18 Fe at 3.02–3.23 Å, 2 V at 3.06 Å, 2 Gd at 4.73 Å
V ×4 at 0.5000 0.5000 0.6413; neighbours 1 V at 2.41 Å, 12 Fe at 2.60–2.91 Å, 1 Gd at 3.06 Å
Fe ×4 at 0.5000 0.7773 0.5000; neighbours 8 Fe at 2.45–2.71 Å, 2 V at 2.64 Å, 2 Gd at 3.02 Å
Fe ×4 at 0.0000 0.5000 0.2281; neighbours 8 Fe at 2.43–2.71 Å, 2 V at 2.61 Å, 2 Gd at 3.06 Å
Fe ×8 at 0.2500 0.2500 0.7500; neighbours 8 Fe at 2.36–2.60 Å, 2 V at 2.60 Å, 2 Gd at 3.23 Å
Fe ×4 at 0.0000 0.3581 0.5000; neighbours 9 Fe at 2.40–2.63 Å, 4 V at 2.91 Å, 1 Gd at 3.03 Å
Volume 170.9 Å³ per formula unit, formation energy -5 kJ/mol

### GdWFe11
Space group Imm2 (No. 44), 26 atoms in the conventional cell
Cell: a = 4.733 Å, b = 8.473 Å, c = 8.570 Å
Gd ×2; neighbours 19 Fe at 3.01–3.27 Å, 1 W at 3.19 Å, 2 Gd at 4.73 Å
Fe ×2; neighbours 10 Fe at 2.43–2.72 Å, 2 Gd at 3.06 Å
Fe ×2; neighbours 8 Fe at 2.43–2.69 Å, 2 W at 2.64 Å, 2 Gd at 3.11 Å
Fe ×4; neighbours 9 Fe at 2.44–2.72 Å, 1 W at 2.65 Å, 2 Gd at 3.01 Å
Fe ×8; neighbours 9 Fe at 2.36–2.62 Å, 1 W at 2.63 Å, 2 Gd at 3.21–3.27 Å
Fe ×2; neighbours 1 W at 2.37 Å, 12 Fe at 2.59–2.92 Å, 1 Gd at 3.01 Å
Fe ×4; neighbours 11 Fe at 2.41–2.92 Å, 2 W at 2.90 Å, 1 Gd at 3.03 Å
W ×2; neighbours 13 Fe at 2.37–2.90 Å, 1 Gd at 3.19 Å
Volume 171.8 Å³ per formula unit, formation energy 43 kJ/mol

### Fe3Ge2
Space group P-3m1 (No. 164), 5 atoms in the conventional cell
Cell: a = 4.025 Å, c = 4.865 Å
Fe ×2; neighbours 5 Ge at 2.42–2.45 Å, 6 Fe at 2.47–2.85 Å
Fe ×1; neighbours 6 Fe at 2.47 Å, 6 Ge at 2.82 Å
Ge ×2; neighbours 8 Fe at 2.42–2.82 Å, 3 Ge at 2.86 Å
Volume 68.2 Å³ per formula unit, formation energy 33 kJ/mol

### Fe6Ge5
Space group C2/m (No. 12), 44 atoms in the conventional cell
Cell: a = 9.914 Å, b = 7.832 Å, c = 7.775 Å, β = 110.02 °
Fe ×4; neighbours 5 Fe at 2.40–2.80 Å, 6 Ge at 2.42–2.84 Å
Fe ×8; neighbours 6 Ge at 2.49–2.71 Å, 7 Fe at 2.57–3.48 Å
Fe ×4; neighbours 7 Ge at 2.42–2.67 Å, 8 Fe at 2.76–3.48 Å
Fe ×4; neighbours 6 Ge at 2.43–2.47 Å, 6 Fe at 2.48–2.88 Å
Fe ×4; neighbours 6 Ge at 2.44–2.52 Å, 6 Fe at 2.48–2.76 Å
Ge ×4; neighbours 9 Fe at 2.47–2.84 Å
Ge ×4; neighbours 7 Fe at 2.42–2.71 Å, 1 Ge at 2.71 Å
Ge ×8; neighbours 7 Fe at 2.42–2.53 Å
Ge ×4; neighbours 7 Fe at 2.43–2.51 Å, 1 Ge at 2.84 Å
Volume 141.8 Å³ per formula unit, formation energy -57 kJ/mol

### Fe3Ge
Space group Pm-3m (No. 221), 4 atoms in the conventional cell
Cell: a = 3.643 Å
Fe ×3; neighbours 8 Fe at 2.58 Å, 4 Ge at 2.58 Å
Ge ×1; neighbours 12 Fe at 2.58 Å
Volume 48.3 Å³ per formula unit, formation energy -33 kJ/mol
Same arrangement of atoms: Pd3Ga, Mo3Pd, Ba3La, Cu3Au